Relaxed crystal structure (computed, ±0.7 kcal/mol per atom)

### FeVP4O14
Space group P1 (No. 1), 20 atoms in the conventional cell
Cell: a = 4.776 Å, b = 6.947 Å, c = 7.854 Å, α = 89.42 °, β = 89.00 °, γ = 73.40 °
V ×1 at 0.2221 0.2732 0.5085
Fe ×1 at 0.7808 0.7330 0.0087
P ×1 at 0.3928 0.4928 0.1837
P ×1 at 0.2320 0.8933 0.7699
P ×1 at 0.7803 0.1067 0.2714
P ×1 at 0.6061 0.5075 0.6919
O ×1 at 0.0449 0.1660 0.3273
O ×1 at 0.1699 0.0834 0.6540
O ×1 at 0.1576 0.5353 0.0558
O ×1 at 0.2665 0.4678 0.3655
O ×1 at 0.3952 0.3755 0.6807
O ×1 at 0.5748 0.1092 0.4285
O ×1 at 0.5959 0.2715 0.1456
O ×1 at 0.4231 0.7279 0.6399
O ×1 at 0.4095 0.9127 0.9199
O ×1 at 0.5751 0.6338 0.1959
O ×1 at 0.7155 0.5092 0.8674
O ×1 at 0.8435 0.4437 0.5559
O ×1 at 0.8603 0.9140 0.1785
O ×1 at 0.9541 0.8435 0.8091
Volume 249.7 Å³ per formula unit, formation energy -1060 kcal/mol


Crystal structures of MgFeVP4O14 (±14 kJ/mol)

a) P1, 255.5 Å³ per formula unit, relative energy 0.0 kJ/mol
   Mg: 5 O at 1.96–2.20 Å
   V: 6 O at 1.89–2.12 Å
   Fe: 6 O at 1.92–2.23 Å
   P: 4 O at 1.48–1.62 Å
   O: 1 to 2 P at 1.48–1.62 Å, 0 to 1 V at 1.89–2.12 Å, 0 to 1 Fe at 1.92–2.23 Å, 0 to 1 Mg at 1.96–2.20 Å

b) P1, 246.0 Å³ per formula unit, relative energy 20.6 kJ/mol
   Mg: 6 O at 2.00–2.23 Å
   V: 6 O at 1.91–2.17 Å
   Fe: 6 O at 1.94–2.14 Å
   P: 4 O at 1.49–1.65 Å
   O: 1 to 2 P at 1.49–1.65 Å, 0 to 1 V at 1.91–2.17 Å, 0 to 1 Mg at 2.00–2.23 Å, 0 to 1 Fe at 1.94–2.14 Å

c) P1, 264.2 Å³ per formula unit, relative energy 73.3 kJ/mol
   Mg: 5 O at 2.00–2.10 Å
   V: 6 O at 1.88–2.14 Å
   Fe: 6 O at 1.91–2.28 Å
   P: 4 O at 1.49–1.61 Å
   O: 1 to 2 P at 1.49–1.61 Å, 0 to 1 V at 1.88–2.14 Å, 0 to 1 Mg at 2.00–2.10 Å, 0 to 1 Fe at 1.91–2.28 Å


Relaxed crystal structures (±1.2 kcal/mol per atom)

### FeV5P6O24
Space group P1 (No. 1), 36 atoms in the conventional cell
Cell: a = 8.243 Å, b = 8.323 Å, c = 8.354 Å, α = 61.30 °, β = 61.85 °, γ = 61.90 °
V ×1 at 0.9997 0.9984 0.9995
V ×1 at 0.3549 0.3593 0.3592
V ×1 at 0.5004 0.5007 0.4998
V ×1 at 0.1442 0.1414 0.1411
V ×1 at 0.6436 0.6414 0.6412
Fe ×1 at 0.8544 0.8545 0.8530
P ×1 at 0.0473 0.4555 0.7515
P ×1 at 0.4529 0.7491 0.0446
P ×1 at 0.7500 0.0471 0.4526
P ×1 at 0.2491 0.9547 0.5469
P ×1 at 0.5477 0.2498 0.9564
P ×1 at 0.9532 0.5452 0.2483
O ×1 at 0.4958 0.6775 0.8916
O ×1 at 0.6772 0.8913 0.4947
O ×1 at 0.8932 0.4996 0.6750
O ×1 at 0.0614 0.2505 0.9054
O ×1 at 0.0069 0.6078 0.8248
O ×1 at 0.2529 0.4404 0.5972
O ×1 at 0.2462 0.9028 0.0615
O ×1 at 0.4370 0.5940 0.2498
O ×1 at 0.1790 0.9955 0.3904
O ×1 at 0.5949 0.2509 0.4374
O ×1 at 0.0943 0.9384 0.7496
O ×1 at 0.3929 0.1752 0.9957
O ×1 at 0.6060 0.8250 0.0058
O ×1 at 0.9051 0.0632 0.2496
O ×1 at 0.4046 0.7500 0.5636
O ×1 at 0.8244 0.0050 0.6065
O ×1 at 0.5628 0.4054 0.7511
O ×1 at 0.7534 0.0951 0.9387
O ×1 at 0.7464 0.5615 0.4030
O ×1 at 0.9938 0.3918 0.1775
O ×1 at 0.9398 0.7497 0.0945
O ×1 at 0.1055 0.5017 0.3274
O ×1 at 0.3231 0.1095 0.5057
O ×1 at 0.5058 0.3212 0.1094
Volume 420.6 Å³ per formula unit, formation energy -2066 kcal/mol

### LiMg6BO7
Space group Cm (No. 8), 30 atoms in the conventional cell
Cell: a = 5.860 Å, b = 5.864 Å, c = 8.776 Å, β = 91.60 °
Li ×2 at 0.4816 0.5000 0.0145
Mg ×2 at 0.5051 0.5000 0.4886
Mg ×2 at 0.0044 0.5000 0.5146
Mg ×4 at 0.7624 0.7468 0.7684
Mg ×4 at 0.2421 0.2581 0.2448
B ×2 at 0.8815 0.5000 0.0553
O ×2 at 0.4980 0.5000 0.2438
O ×2 at 0.0162 0.5000 0.7394
O ×2 at 0.9937 0.5000 0.2039
O ×4 at 0.8028 0.7051 0.0060
O ×4 at 0.7535 0.7511 0.4757
Volume 150.7 Å³ per formula unit, formation energy -907 kcal/mol

### RbMg14Si
Space group Cm (No. 8), 32 atoms in the conventional cell
Cell: a = 11.569 Å, b = 6.340 Å, c = 10.780 Å, β = 93.10 °
Rb ×2 at 0.6908 0.5000 0.1271
Mg ×2 at 0.6719 0.0000 0.6223
Mg ×2 at 0.6673 0.5000 0.6204
Mg ×4 at 0.4396 0.2531 0.1148
Mg ×4 at 0.4182 0.2548 0.6228
Mg ×4 at 0.5667 0.2522 0.3861
Mg ×4 at 0.5911 0.2442 0.8553
Mg ×2 at 0.3170 0.5000 0.3487
Mg ×2 at 0.3435 0.5000 0.8766
Mg ×2 at 0.3308 0.0000 0.4015
Mg ×2 at 0.3454 0.0000 0.8561
Si ×2 at 0.6169 0.0000 0.1902
Volume 394.7 Å³ per formula unit, formation energy 52 kcal/mol

### DyCuAl
Space group P-62m (No. 189), 9 atoms in the conventional cell
Cell: a = 6.970 Å, c = 4.017 Å
Dy ×3 at 0.0000 0.4162 0.5000
Al ×3 at 0.0000 0.7640 0.0000
Cu ×2 at 0.3333 0.6667 0.0000
Cu ×1 at 0.0000 0.0000 0.5000
Volume 56.3 Å³ per formula unit, formation energy -33 kcal/mol
Same arrangement of atoms: NaBaBi, MgGdTl, ZrRuP, ZrOsGe


Relaxed crystal structures (±0.03 eV per atom)

MgFe4V2O8
Space group Imm2 (No. 44), 30 atoms in the conventional cell
Cell: a = 5.883 Å, b = 5.965 Å, c = 9.263 Å
Mg ×2 at 0.5000 0.5000 0.1621; neighbours 4 O at 1.91–2.07 Å
V ×4 at 0.0000 0.7446 0.3418; neighbours 6 O at 2.02–2.07 Å
Fe ×2 at 0.5000 0.0000 0.4904; neighbours 4 O at 2.03 Å
Fe ×2 at 0.5000 0.5000 0.4468; neighbours 4 O at 1.92–2.11 Å, 2 Fe at 2.45 Å
Fe ×4 at 0.2819 0.0000 0.1416; neighbours 5 O at 1.99–2.15 Å, 2 Fe at 2.45–2.57 Å
O ×4 at 0.7542 0.5000 0.3162; neighbours 1 Fe at 1.92 Å, 1 Mg at 2.07 Å, 2 V at 2.07 Å
O ×4 at 0.5000 0.2215 0.0596; neighbours 1 Mg at 1.91 Å, 2 Fe at 1.99 Å, 1 V at 2.02 Å
O ×4 at 0.0000 0.2264 0.1219; neighbours 4 Fe at 2.04–2.15 Å, 1 V at 2.04 Å
O ×4 at 0.7718 0.0000 0.3549; neighbours 2 Fe at 2.00–2.03 Å, 2 V at 2.03 Å
Volume 162.5 Å³ per formula unit, formation energy -28.14 eV per formula unit

MgFeV3O8
Space group P1 (No. 1), 13 atoms in the conventional cell
Cell: a = 5.245 Å, b = 5.656 Å, c = 6.553 Å, α = 93.98 °, β = 90.98 °, γ = 90.88 °
Mg ×1 at 0.4988 0.4204 0.1348; neighbours 4 O at 1.95–1.98 Å
V ×1 at 0.9984 0.0864 0.1190; neighbours 4 O at 1.65–1.79 Å
V ×1 at 0.5063 0.4107 0.6408; neighbours 4 O at 1.69–1.89 Å
V ×1 at 0.0092 0.5976 0.4007; neighbours 4 O at 1.80–1.96 Å
Fe ×1 at 0.4813 0.9075 0.8423; neighbours 4 O at 1.91–2.04 Å
O ×1 at 0.3232 0.1114 0.0741; neighbours 1 V at 1.74 Å, 1 Mg at 1.98 Å, 1 Fe at 2.04 Å
O ×1 at 0.4430 0.1160 0.6268; neighbours 1 V at 1.69 Å, 1 Fe at 1.91 Å
O ×1 at 0.8674 0.3715 0.1864; neighbours 2 V at 1.79–1.96 Å, 1 Mg at 1.98 Å
O ×1 at 0.8340 0.4954 0.6116; neighbours 2 V at 1.79 Å
O ×1 at 0.3563 0.5228 0.4020; neighbours 2 V at 1.88–1.89 Å, 1 Mg at 1.97 Å
O ×1 at 0.4346 0.5763 0.8825; neighbours 1 V at 1.83 Å, 1 Fe at 1.92 Å, 1 Mg at 1.95 Å
O ×1 at 0.9427 0.8943 0.3060; neighbours 2 V at 1.72–1.86 Å
O ×1 at 0.8532 0.9791 0.9064; neighbours 1 V at 1.65 Å, 1 Fe at 2.02 Å
Volume 193.9 Å³ per formula unit, formation energy -29.06 eV per formula unit

MgFe4V2O8
Space group Imm2 (No. 44), 30 atoms in the conventional cell
Cell: a = 5.655 Å, b = 5.774 Å, c = 10.949 Å
Mg ×2 at 0.0000 0.0000 0.2502; neighbours 4 O at 1.93–1.98 Å
V ×4 at 0.7338 0.0000 0.0608; neighbours 5 O at 1.89–2.02 Å, 2 Fe at 2.40 Å, 1 V at 2.64 Å
Fe ×2 at 0.5000 0.0000 0.4979; neighbours 4 O at 2.00–2.05 Å
Fe ×2 at 0.5000 0.5000 0.2514; neighbours 4 O at 2.08–2.13 Å
Fe ×4 at 0.0000 0.2524 0.4325; neighbours 5 O at 2.02–2.05 Å, 2 V at 2.40 Å
O ×4 at 0.5000 0.7666 0.1167; neighbours 2 V at 1.98 Å, 2 Fe at 2.02–2.13 Å
O ×4 at 0.2464 0.5000 0.3886; neighbours 1 V at 1.89 Å, 3 Fe at 2.05–2.08 Å
O ×4 at 0.2308 0.0000 0.3801; neighbours 1 Mg at 1.93 Å, 3 Fe at 2.00–2.04 Å
O ×4 at 0.0000 0.7862 0.1089; neighbours 1 Mg at 1.98 Å, 2 V at 2.02 Å, 1 Fe at 2.05 Å
Volume 178.8 Å³ per formula unit, formation energy -24.03 eV per formula unit

MgFeV3O8
Space group Cm (No. 8), 26 atoms in the conventional cell
Cell: a = 11.862 Å, b = 3.896 Å, c = 6.605 Å, β = 106.23 °
Mg ×2 at 0.8376 0.0000 0.9867; neighbours 5 O at 1.94–2.25 Å
V ×2 at 0.7834 0.5000 0.6624; neighbours 6 O at 1.84–2.15 Å
V ×2 at 0.9020 0.5000 0.3109; neighbours 6 O at 1.72–2.09 Å
V ×2 at 0.5994 0.0000 0.7146; neighbours 6 O at 1.70–2.15 Å
Fe ×2 at 0.6973 0.0000 0.2901; neighbours 6 O at 1.95–2.44 Å
O ×2 at 0.6287 0.5000 0.6841; neighbours 3 V at 1.88–2.00 Å
O ×2 at 0.7390 0.5000 0.3567; neighbours 2 V at 1.94–2.04 Å, 2 Fe at 2.03 Å
O ×2 at 0.8566 0.5000 0.9986; neighbours 2 Mg at 1.96 Å, 2 V at 1.98–2.15 Å
O ×2 at 0.9344 0.5000 0.6392; neighbours 3 V at 1.84–2.09 Å
O ×2 at 0.5527 0.0000 0.3764; neighbours 2 V at 1.72–2.15 Å, 1 Fe at 1.95 Å
O ×2 at 0.6475 0.0000 0.9827; neighbours 1 V at 1.70 Å, 1 Fe at 1.95 Å, 1 Mg at 2.25 Å
O ×2 at 0.7631 0.0000 0.6752; neighbours 3 V at 1.97–2.03 Å, 1 Mg at 2.00 Å, 1 Fe at 2.44 Å
O ×2 at 0.8709 0.0000 0.2911; neighbours 1 Mg at 1.94 Å, 2 V at 1.98 Å, 1 Fe at 2.06 Å
Volume 146.5 Å³ per formula unit, formation energy -30.45 eV per formula unit


AV2Fe10 in Immm (No. 71): A = Nd, Gd, Tb and Tm (±1.2 kcal/mol per atom)

compound: NdV2Fe10, GdV2Fe10, TbV2Fe10, TmV2Fe10
a (Å): 4.726, 4.730, 4.726, 4.726
b (Å): 8.531, 8.470, 8.453, 8.406
c (Å): 8.569, 8.532, 8.519, 8.493
energy of formation (kcal/mol): 5, -1, -3, -5


Crystal structures of MgFe4V2O8 (±7 meV/atom)

a) Imm2, 178.8 Å³ per formula unit, energy above the lowest 295 meV/atom; a = 5.655 Å, b = 5.774 Å, c = 10.949 Å
   Mg: 4 O at 1.93–1.98 Å
   V: 5 O at 1.89–2.02 Å, 2 Fe at 2.40 Å, 1 V at 2.64 Å
   Fe: 4 to 5 O at 2.00–2.13 Å, 0 to 2 V at 2.40 Å
   O: 0 to 2 V at 1.89–2.02 Å, 1 to 3 Fe at 2.00–2.13 Å, 0 to 1 Mg at 1.93–1.98 Å

b) P-1, 157.1 Å³ per formula unit, energy above the lowest 0 meV/atom; a = 5.878 Å, b = 5.914 Å, c = 5.982 Å, α = 95.9 °, β = 111.7 °, γ = 119.6 °
   Mg: 6 O at 2.03–2.15 Å
   V: 6 O at 1.96–2.10 Å
   Fe: 5 to 6 O at 1.91–2.44 Å
   O: 1 to 2 V at 1.96–2.10 Å, 0 to 1 Mg at 2.03–2.15 Å, 2 to 4 Fe at 1.91–2.44 Å

c) Imm2, 162.5 Å³ per formula unit, energy above the lowest 21 meV/atom; a = 5.883 Å, b = 5.965 Å, c = 9.263 Å
   Mg: 4 O at 1.91–2.07 Å
   V: 6 O at 2.02–2.07 Å
   Fe: 4 to 5 O at 1.92–2.15 Å, 0 to 2 Fe at 2.45–2.57 Å
   O: 1 to 4 Fe at 1.92–2.15 Å, 0 to 1 Mg at 1.91–2.07 Å, 1 to 2 V at 2.02–2.07 Å


Crystal structures of Li3V2H2P4O16 (±17 kJ/mol)

A) P2_1, 272.6 Å³ per formula unit, energy above the lowest 0.0 kJ/mol; a = 7.415 Å, b = 7.906 Å, c = 9.598 Å, β = 104.3 °
   Li: 5 O at 1.90–2.22 Å
   V: 6 O at 1.80–2.06 Å
   P: 4 O at 1.50–1.57 Å
   H: 1 O at 1.00 Å
   O: 1 P at 1.50–1.57 Å, 0 to 1 V at 1.80–2.06 Å, 0 to 2 Li at 1.90–2.22 Å, 0 to 1 H at 1.00 Å

B) P1, 272.3 Å³ per formula unit, energy above the lowest 4.2 kJ/mol; a = 7.764 Å, b = 7.905 Å, c = 13.497 Å, α = 89.8 °, β = 80.4 °, γ = 89.9 °
   Li: 5 O at 1.90–2.33 Å
   V: 6 O at 1.76–2.06 Å
   P: 4 O at 1.50–1.60 Å
   H: 1 O at 1.00–1.04 Å
   O: 1 P at 1.50–1.60 Å, 0 to 2 Li at 1.90–2.33 Å, 0 to 1 V at 1.76–2.06 Å, 0 to 1 H at 1.00–1.04 Å

C) P1, 272.2 Å³ per formula unit, energy above the lowest 2.3 kJ/mol; a = 7.764 Å, b = 7.904 Å, c = 9.609 Å, α = 90.0 °, β = 67.4 °, γ = 90.0 °
   Li: 5 O at 1.90–2.28 Å
   V: 6 O at 1.76–2.06 Å
   P: 4 O at 1.50–1.60 Å
   H: 1 O at 1.00–1.03 Å
   O: 1 P at 1.50–1.60 Å, 0 to 2 Li at 1.90–2.28 Å, 0 to 1 V at 1.76–2.06 Å, 0 to 1 H at 1.00–1.03 Å

D) P1, 273.0 Å³ per formula unit, energy above the lowest 6.3 kJ/mol; a = 7.767 Å, b = 7.917 Å, c = 13.511 Å, α = 89.6 °, β = 80.3 °, γ = 89.9 °
   Li: 5 O at 1.89–2.45 Å
   V: 6 O at 1.74–2.07 Å
   P: 4 O at 1.49–1.62 Å
   H: 1 O at 1.00–1.03 Å
   O: 1 P at 1.49–1.62 Å, 0 to 2 Li at 1.89–2.45 Å, 0 to 1 V at 1.74–2.07 Å, 0 to 1 H at 1.00–1.03 Å

E) P1, 272.3 Å³ per formula unit, energy above the lowest 7.5 kJ/mol; a = 7.760 Å, b = 9.249 Å, c = 9.253 Å, α = 117.5 °, β = 101.3 °, γ = 101.4 °
   Li: 5 O at 1.89–2.45 Å
   V: 6 O at 1.77–2.07 Å
   P: 4 O at 1.49–1.59 Å
   H: 1 O at 1.00–1.03 Å
   O: 1 P at 1.49–1.59 Å, 0 to 2 Li at 1.89–2.45 Å, 0 to 1 V at 1.77–2.07 Å, 0 to 1 H at 1.00–1.03 Å

F) P1, 272.7 Å³ per formula unit, energy above the lowest 12.1 kJ/mol; a = 7.908 Å, b = 9.776 Å, c = 10.582 Å, α = 89.8 °, β = 90.0 °, γ = 90.0 °
   Li: 5 O at 1.87–2.40 Å
   V: 6 O at 1.72–2.08 Å
   P: 4 O at 1.49–1.63 Å
   H: 1 O at 1.00–1.03 Å
   O: 1 P at 1.49–1.63 Å, 0 to 2 Li at 1.87–2.40 Å, 0 to 1 V at 1.72–2.08 Å, 0 to 1 H at 1.00–1.03 Å


Crystal structures of LiVH2P2O8 (±2 kcal/mol)

1) C2/c, 165.2 Å³ per formula unit, relative energy 11.4 kcal/mol; a = 13.965 Å, b = 8.090 Å, c = 18.304 Å, β = 106.6 °
   Li: 3 to 4 O at 1.90–2.01 Å
   V: 6 O at 1.96–2.03 Å
   P: 4 O at 1.49–1.62 Å
   H: 1 O at 0.98–1.00 Å
   O: 1 P at 1.49–1.62 Å, 0 to 1 V at 1.96–2.03 Å, 0 to 1 H at 0.98–1.00 Å, 0 to 1 Li at 1.90–2.01 Å

2) Cc, 142.7 Å³ per formula unit, relative energy 4.0 kcal/mol; a = 9.902 Å, b = 15.858 Å, c = 8.544 Å, β = 121.7 °
   Li: 5 O at 2.02–2.34 Å
   V: 6 O at 1.92–2.07 Å
   P: 4 O at 1.50–1.59 Å
   H: 1 O at 0.98 Å
   O: 1 P at 1.50–1.59 Å, 0 to 1 V at 1.92–2.07 Å, 0 to 1 Li at 2.02–2.34 Å, 0 to 1 H at 0.98 Å

3) Cc, 146.8 Å³ per formula unit, relative energy 26.0 kcal/mol; a = 9.870 Å, b = 17.000 Å, c = 8.337 Å, β = 122.9 °
   Li: 4 to 5 O at 1.86–2.26 Å
   V: 5 to 6 O at 1.91–2.17 Å
   P: 4 O at 1.49–1.58 Å
   H: 1 O at 0.98–1.02 Å
   O: 1 P at 1.49–1.58 Å, 0 to 1 V at 1.91–2.17 Å, 0 to 1 Li at 1.86–2.26 Å, 0 to 1 H at 0.98–1.02 Å

4) P2_12_12, 138.1 Å³ per formula unit, relative energy 0.0 kcal/mol; a = 6.780 Å, b = 7.637 Å, c = 5.334 Å
   Li: 4 O at 1.94–2.08 Å
   V: 6 O at 1.97–2.06 Å
   P: 4 O at 1.51–1.58 Å
   H: 1 O at 0.99 Å
   O: 0 to 1 H at 0.99 Å, 1 P at 1.51–1.58 Å, 0 to 1 Li at 1.94–2.08 Å, 0 to 1 V at 1.97–2.06 Å